Relaxed crystal structure (calculated, machine-learned potential, ±0.7 kcal/mol per atom)

Ba4MnGa2S6F4
Space group Cmce (No. 64), 68 atoms in the conventional cell
Cell: a = 18.653 Å, b = 6.114 Å, c = 12.746 Å
Ba ×16; neighbours 4 F at 2.62–2.68 Å, 5 S at 3.22–3.70 Å
Mn ×4; neighbours 6 S at 2.59–2.68 Å
Ga ×8; neighbours 4 S at 2.24–2.30 Å
S ×8; neighbours 2 Ga at 2.30 Å, 1 Mn at 2.59 Å, 2 Ba at 3.24 Å
S ×16; neighbours 1 Ga at 2.24 Å, 1 Mn at 2.68 Å, 4 Ba at 3.22–3.70 Å
F ×8; neighbours 4 Ba at 2.62–2.68 Å
F ×8; neighbours 4 Ba at 2.63 Å
Volume 363.4 Å³ per formula unit, formation energy -996 kcal/mol